SmCuPb polymorphs (computed, ±7 meV/atom)

a) P6_3/mmc, 68.5 Å³ per formula unit, relative energy 24 meV/atom; a = 4.543 Å, c = 7.662 Å
   Sm (0.000, 0.000, 0.000): 6 Pb at 3.25 Å, 6 Cu at 3.25 Å, 8 Sm at 3.83–4.54 Å
   Cu (0.667, 0.333, 0.750): 3 Pb at 2.62 Å, 6 Sm at 3.25 Å
   Pb (0.667, 0.333, 0.250): 3 Cu at 2.62 Å, 6 Sm at 3.25 Å

b) P6_3mc, 67.5 Å³ per formula unit, relative energy 0 meV/atom; a = 4.574 Å, c = 7.456 Å
   Sm (0.000, 0.000, 0.498): 6 Cu at 3.00–3.51 Å, 6 Pb at 3.14–3.33 Å, 8 Sm at 3.73–4.57 Å
   Cu (0.333, 0.667, 0.808): 4 Pb at 2.71–3.12 Å, 6 Sm at 3.00–3.51 Å
   Pb (0.667, 0.333, 0.726): 4 Cu at 2.71–3.12 Å, 6 Sm at 3.14–3.33 Å